# Relaxed crystal structure (calculated, ±3 kJ/mol per atom)

KGaGeS4
Space group P2_1 (No. 4), 28 atoms in the conventional cell
Cell: a = 6.844 Å, b = 15.917 Å, c = 7.086 Å, β = 111.26 °
K ×2 at 0.9742 0.3934 0.3172
K ×2 at 0.5044 0.6036 0.6719
Ga ×2 at 0.1500 0.5846 0.0167
Ga ×2 at 0.6047 0.2750 0.7894
Ge ×2 at 0.3341 0.4205 0.9684
Ge ×2 at 0.8992 0.7230 0.2305
S ×2 at 0.8711 0.5928 0.1189
S ×2 at 0.6091 0.4134 0.8774
S ×2 at 0.7677 0.7983 0.9452
S ×2 at 0.7392 0.2029 0.0774
S ×2 at 0.2174 0.7623 0.4253
S ×2 at 0.2782 0.2389 0.5681
S ×2 at 0.9188 0.9936 0.2560
S ×2 at 0.6045 0.9976 0.7562
Volume 179.8 Å³ per formula unit, formation energy -637 kJ/mol